# Relaxed crystal structures (calculated, from a machine-learned potential, ±5 kJ/mol per atom)

CaNi4O8
Space group R-3m (No. 166), 39 atoms in the conventional cell
Cell: a = 5.664 Å, c = 16.624 Å
Ca ×3 at 0.6667 0.3333 0.8333; neighbours 6 O at 2.35 Å
Ni ×3 at 0.0000 0.0000 0.0000; neighbours 6 O at 2.00 Å
Ni ×9 at 0.8333 0.1667 0.6667; neighbours 6 O at 1.87–1.89 Å
O ×6 at 0.3333 0.6667 0.9425; neighbours 3 Ni at 1.89 Å
O ×18 at 0.8233 0.1767 0.9402; neighbours 3 Ni at 1.87–2.00 Å, 1 Ca at 2.35 Å
Volume 154.0 Å³ per formula unit, formation energy -1676 kJ/mol

---

MoWTe2SeS
Space group P3m1 (No. 156), 12 atoms in the conventional cell
Cell: a = 3.361 Å, c = 35.422 Å
Te ×1 at 0.0000 0.0000 0.3381; neighbours 3 W at 2.69 Å
Te ×1 at 0.0000 0.0000 0.7063; neighbours 3 W at 2.69 Å
Te ×1 at 0.0000 0.0000 0.2326; neighbours 3 W at 2.69 Å
Te ×1 at 0.0000 0.0000 0.6009; neighbours 3 W at 2.69 Å
Mo ×1 at 0.0000 0.0000 0.0947; neighbours 6 Se at 2.54 Å
Mo ×1 at 0.0000 0.0000 0.4692; neighbours 6 S at 2.45 Å
W ×1 at 0.3333 0.6667 0.2853; neighbours 6 Te at 2.69 Å, 6 W at 3.36 Å
W ×1 at 0.3333 0.6667 0.6536; neighbours 6 Te at 2.69 Å, 6 W at 3.36 Å
Se ×1 at 0.3333 0.6667 0.0485; neighbours 3 Mo at 2.54 Å
Se ×1 at 0.3333 0.6667 0.1410; neighbours 3 Mo at 2.54 Å
S ×1 at 0.3333 0.6667 0.4269; neighbours 3 Mo at 2.45 Å
S ×1 at 0.3333 0.6667 0.5115; neighbours 3 Mo at 2.45 Å
Volume 173.3 Å³ per formula unit, formation energy -242 kJ/mol

---

SrSmFeHfO6
Space group F-43m (No. 216), 40 atoms in the conventional cell
Cell: a = 7.969 Å
Sr ×4 at 0.0000 0.0000 0.0000; neighbours 12 O at 2.82 Å
Sm ×4 at 0.5000 0.5000 0.5000; neighbours 12 O at 2.82 Å
Hf ×4 at 0.7500 0.2500 0.2500; neighbours 6 O at 2.03 Å
Fe ×4 at 0.2500 0.7500 0.7500; neighbours 6 O at 1.96 Å
O ×24 at 0.7500 0.2500 0.5041; neighbours 1 Fe at 1.96 Å, 1 Hf at 2.03 Å, 2 Sr at 2.82 Å, 2 Sm at 2.82 Å
Volume 126.5 Å³ per formula unit, formation energy -2974 kJ/mol

---

SmAsSe
Space group Pnma (No. 62), 12 atoms in the conventional cell
Cell: a = 17.455 Å, b = 3.922 Å, c = 3.995 Å
Sm ×4 at 0.6403 0.2500 0.2298; neighbours 5 Se at 2.91–3.02 Å, 4 As at 3.07–3.19 Å
As ×4 at 0.9979 0.7500 0.2065; neighbours 2 As at 2.56 Å, 4 Sm at 3.07–3.19 Å
Se ×4 at 0.8135 0.2500 0.2320; neighbours 5 Sm at 2.91–3.02 Å
Volume 68.4 Å³ per formula unit, formation energy -488 kJ/mol

---

TmMn12
Space group I4/mmm (No. 139), 26 atoms in the conventional cell
Cell: a = 8.476 Å, c = 4.696 Å
Tm ×2 at 0.5000 0.5000 0.5000; neighbours 20 Mn at 3.02–3.22 Å, 2 Tm at 4.70 Å
Mn ×8 at 0.7500 0.7500 0.7500; neighbours 10 Mn at 2.35–2.60 Å, 2 Tm at 3.22 Å
Mn ×8 at 0.5000 0.8625 0.5000; neighbours 13 Mn at 2.33–2.87 Å, 1 Tm at 3.07 Å
Mn ×8 at 0.5000 0.2767 0.0000; neighbours 10 Mn at 2.43–2.68 Å, 2 Tm at 3.02 Å
Volume 168.7 Å³ per formula unit, formation energy -24 kJ/mol

---

BaMn8O16
Space group P2/c (No. 13), 50 atoms in the conventional cell
Cell: a = 9.668 Å, b = 5.715 Å, c = 13.720 Å, β = 134.15 °
Ba ×2 at 0.5000 0.8719 0.2500; neighbours 12 O at 2.84–3.37 Å
Mn ×4 at 0.6822 0.3753 0.5832; neighbours 6 O at 1.88–1.95 Å
Mn ×4 at 0.9847 0.1253 0.9009; neighbours 6 O at 1.86–1.93 Å
Mn ×4 at 0.9782 0.6247 0.8977; neighbours 6 O at 1.87–1.94 Å
Mn ×4 at 0.6820 0.8746 0.5862; neighbours 6 O at 1.87–1.93 Å
O ×4 at 0.7831 0.1257 0.7086; neighbours 3 Mn at 1.88–1.90 Å, 1 Ba at 3.16 Å
O ×4 at 0.5525 0.1216 0.4527; neighbours 3 Mn at 1.93 Å, 1 Ba at 2.84 Å
O ×4 at 0.4481 0.3717 0.5464; neighbours 3 Mn at 1.92–1.95 Å, 1 Ba at 2.84 Å
O ×4 at 0.8809 0.8744 0.5893; neighbours 3 Mn at 1.88–1.89 Å, 1 Ba at 3.37 Å
O ×4 at 0.8528 0.8783 0.9052; neighbours 3 Mn at 1.93 Å, 1 Ba at 2.84 Å
O ×4 at 0.1143 0.3756 0.9071; neighbours 3 Mn at 1.86–1.88 Å
O ×4 at 0.1445 0.6282 0.0931; neighbours 3 Mn at 1.92–1.94 Å, 1 Ba at 2.84 Å
O ×4 at 0.7867 0.6243 0.7073; neighbours 3 Mn at 1.87–1.88 Å
Volume 272.0 Å³ per formula unit, formation energy -5018 kJ/mol